## Relaxed crystal structures (computed, ±0.7 kcal/mol per atom)

Na2MgNb2O6
Space group P-1 (No. 2), 11 atoms in the conventional cell
Cell: a = 5.222 Å, b = 5.285 Å, c = 5.904 Å, α = 112.11 °, β = 92.06 °, γ = 118.05 °
Na ×2 at 0.6229 0.2574 0.3889
Mg ×1 at 0.0000 0.0000 0.5000
Nb ×2 at 0.8416 0.6287 0.9719
O ×2 at 0.3937 0.4201 0.7662
O ×2 at 0.0299 0.8507 0.7778
O ×2 at 0.8063 0.2117 0.7345
Volume 128.6 Å³ per formula unit, formation energy -659 kcal/mol

Li9Co5Mn2O16
Space group P1 (No. 1), 32 atoms in the conventional cell
Cell: a = 4.948 Å, b = 7.423 Å, c = 7.429 Å, α = 81.84 °, β = 71.28 °, γ = 83.87 °
Li ×1 at 0.4987 0.1887 0.9331
Li ×1 at 0.5033 0.3091 0.5607
Li ×1 at 0.4937 0.4341 0.1911
Li ×1 at 0.5118 0.5623 0.8055
Li ×1 at 0.4919 0.6994 0.4441
Li ×1 at 0.4915 0.8141 0.0697
Li ×1 at 0.5229 0.9345 0.6687
Li ×1 at 0.4912 0.0548 0.3269
Li ×1 at 0.9996 0.8766 0.3835
Mn ×1 at 0.0013 0.0017 0.0024
Mn ×1 at 0.0000 0.6251 0.1297
Co ×1 at 0.0009 0.1237 0.6219
Co ×1 at 0.9985 0.2481 0.2510
Co ×1 at 0.9997 0.3754 0.8734
Co ×1 at 0.9985 0.5014 0.5003
Co ×1 at 0.0009 0.7505 0.7475
O ×1 at 0.7783 0.2158 0.0863
O ×1 at 0.7826 0.3425 0.7127
O ×1 at 0.7777 0.4698 0.3362
O ×1 at 0.7805 0.5899 0.9645
O ×1 at 0.7738 0.7083 0.5991
O ×1 at 0.7710 0.8405 0.2002
O ×1 at 0.7814 0.9684 0.8368
O ×1 at 0.7725 0.1059 0.4644
O ×1 at 0.2193 0.1577 0.7886
O ×1 at 0.2165 0.2813 0.4109
O ×1 at 0.2198 0.4104 0.0349
O ×1 at 0.2157 0.5317 0.6631
O ×1 at 0.2275 0.6452 0.2793
O ×1 at 0.2217 0.7834 0.9181
O ×1 at 0.2303 0.9082 0.5478
O ×1 at 0.2270 0.0413 0.1476
Volume 255.2 Å³ per formula unit, formation energy -1408 kcal/mol

## Relaxed crystal structure (±3 kJ/mol per atom)

### Ba6Co11Ga2O26
Space group P-3m1 (No. 164), 45 atoms in the conventional cell
Cell: a = 5.639 Å, c = 18.882 Å
Ba ×2 at 0.0000 0.0000 0.1941; neighbours 12 O at 2.76–3.13 Å
Ba ×2 at 0.3333 0.6667 0.3307; neighbours 12 O at 2.70–3.27 Å
Ba ×2 at 0.3333 0.6667 0.5544; neighbours 12 O at 2.83–3.00 Å
Ga ×2 at 0.3333 0.6667 0.1494; neighbours 4 O at 1.84 Å
Co ×2 at 0.6667 0.3333 0.1220; neighbours 6 O at 1.92 Å
Co ×1 at 0.0000 0.0000 0.0000; neighbours 6 O at 2.07 Å
Co ×2 at 0.0000 0.0000 0.3709; neighbours 6 O at 1.90–1.92 Å, 1 Co at 2.44 Å
Co ×2 at 0.6667 0.3333 0.2704; neighbours 6 O at 1.86–2.24 Å
Co ×3 at 0.5000 0.0000 0.0000; neighbours 6 O at 1.89 Å
Co ×1 at 0.0000 0.0000 0.5000; neighbours 6 O at 1.88 Å, 2 Co at 2.44 Å
O ×6 at 0.7045 0.8523 0.4364; neighbours 2 Co at 1.88–1.90 Å, 4 Ba at 2.70–2.87 Å
O ×6 at 0.0201 0.5101 0.8165; neighbours 1 Ga at 1.84 Å, 2 Co at 1.92–2.24 Å, 3 Ba at 2.83–3.27 Å
O ×2 at 0.6667 0.3333 0.9487; neighbours 1 Ga at 1.85 Å, 3 Co at 1.89 Å
O ×6 at 0.8192 0.1808 0.0571; neighbours 4 Co at 1.90–2.07 Å, 1 Ba at 3.13 Å
O ×6 at 0.1620 0.8380 0.6864; neighbours 2 Co at 1.86–1.92 Å, 4 Ba at 2.76–3.00 Å
Volume 520.0 Å³ per formula unit, formation energy -8318 kJ/mol